# Relaxed crystal structures (computed, ±3 kJ/mol per atom)

CuReO4
Space group Pbca (No. 61), 48 atoms in the conventional cell
Cell: a = 6.712 Å, b = 8.580 Å, c = 12.873 Å
Cu ×8 at 0.1363 0.0844 0.9085
Re ×8 at 0.8755 0.4590 0.8629
O ×8 at 0.9930 0.2203 0.3678
O ×8 at 0.3446 0.9537 0.5640
O ×8 at 0.9696 0.1039 0.5895
O ×8 at 0.6874 0.9984 0.7349
Volume 92.7 Å³ per formula unit, formation energy -747 kJ/mol

CuReO4
Space group P2/c (No. 13), 12 atoms in the conventional cell
Cell: a = 4.682 Å, b = 5.752 Å, c = 4.843 Å, β = 91.75 °
Cu ×2 at 0.0000 0.3170 0.7500
Re ×2 at 0.5000 0.1797 0.2500
O ×4 at 0.7155 0.1032 0.9440
O ×4 at 0.7532 0.3691 0.4018
Volume 65.2 Å³ per formula unit, formation energy -773 kJ/mol

CuRh2O4
Space group I4_1/amd (No. 141), 28 atoms in the conventional cell, origin choice 2
Cell: a = 6.166 Å, c = 7.817 Å
Cu ×4 at 0.5000 0.2500 0.1250
Rh ×8 at 0.7500 0.2500 0.7500
O ×16 at 0.7854 0.2500 0.0087
Volume 74.3 Å³ per formula unit, formation energy -568 kJ/mol
Same arrangement of atoms: CuGa2O4, CuCr2O4

* * *

# Relaxed crystal structure (±0.03 eV per atom)

### Sr3CuRhO6
Space group C2/c (No. 15), 44 atoms in the conventional cell
Cell: a = 9.159 Å, b = 9.652 Å, c = 6.673 Å, β = 92.22 °
Sr ×4 at 0.5000 0.6067 0.7500; neighbours 8 O at 2.49–2.74 Å
Sr ×8 at 0.6872 0.0748 0.3759; neighbours 8 O at 2.47–2.78 Å
Cu ×4 at 0.5000 0.1932 0.7500; neighbours 4 O at 1.98–2.00 Å
Rh ×4 at 0.7500 0.2500 0.0000; neighbours 6 O at 1.98–2.03 Å
O ×8 at 0.4425 0.8424 0.9626; neighbours 1 Cu at 2.00 Å, 1 Rh at 2.00 Å, 4 Sr at 2.47–2.78 Å
O ×8 at 0.1434 0.9221 0.9283; neighbours 1 Rh at 1.98 Å, 4 Sr at 2.48–2.60 Å
O ×8 at 0.2868 0.8169 0.2861; neighbours 1 Cu at 1.98 Å, 1 Rh at 2.03 Å, 4 Sr at 2.49–2.73 Å
Volume 147.4 Å³ per formula unit, formation energy -23.75 eV per formula unit